## Relaxed crystal structure (calculated, ±1.2 kcal/mol per atom)

### SrLaZr2
Space group Fm-3m (No. 225), 16 atoms in the conventional cell
Cell: a = 7.864 Å
Sr ×4 at 0.5000 0.0000 0.0000; neighbours 8 Zr at 3.41 Å, 6 La at 3.93 Å
La ×4 at 0.5000 0.0000 0.5000; neighbours 8 Zr at 3.41 Å, 6 Sr at 3.93 Å
Zr ×8 at 0.7500 0.2500 0.2500; neighbours 4 La at 3.41 Å, 4 Sr at 3.41 Å, 6 Zr at 3.93 Å
Volume 121.6 Å³ per formula unit, formation energy 60 kcal/mol